Relaxed crystal structure (computed, machine-learned potential, ±0.03 eV per atom)

### RbYbO3
Space group Pm-3m (No. 221), 5 atoms in the conventional cell
Cell: a = 4.403 Å
Rb ×1 at 0.0000 0.0000 0.0000; neighbours 12 O at 3.11 Å
Yb ×1 at 0.5000 0.5000 0.5000; neighbours 6 O at 2.20 Å
O ×3 at 0.5000 0.5000 0.0000; neighbours 2 Yb at 2.20 Å, 4 Rb at 3.11 Å
Volume 85.3 Å³ per formula unit, formation energy -9.48 eV per formula unit
Same arrangement of atoms: CaScO3, SrMoO3, BaErO3, SrOsO3

---

Relaxed crystal structures

### Rb2Yb2O5
Space group P4/mmm (No. 123), 9 atoms in the conventional cell
Cell: a = 4.219 Å, c = 9.385 Å
Rb ×1; neighbours 8 O at 2.95 Å
Rb ×1; neighbours 12 O at 2.98–3.37 Å
Yb ×2; neighbours 5 O at 2.08–2.18 Å
O ×4; neighbours 2 Yb at 2.18 Å, 4 Rb at 2.95–3.37 Å
O ×1; neighbours 2 Yb at 2.08 Å, 4 Rb at 2.98 Å
Volume 167.0 Å³ per formula unit, formation energy -20.36 eV per formula unit

### Rb2ZnO2
Space group P2_1/c (No. 14), 40 atoms in the conventional cell
Cell: a = 9.510 Å, b = 6.285 Å, c = 15.860 Å, β = 119.29 °
Rb ×4; neighbours 5 O at 2.74–3.65 Å
Rb ×4; neighbours 4 O at 2.72–2.91 Å
Rb ×4; neighbours 4 O at 2.70–2.92 Å
Rb ×4; neighbours 7 O at 2.83–3.70 Å
Zn ×4; neighbours 4 O at 1.99–2.02 Å
Zn ×4; neighbours 3 O at 1.84–1.95 Å
O ×4; neighbours 2 Zn at 1.99–2.00 Å, 5 Rb at 2.80–3.30 Å
O ×4; neighbours 2 Zn at 1.95–2.00 Å, 5 Rb at 2.70–3.65 Å
O ×4; neighbours 1 Zn at 1.84 Å, 5 Rb at 2.72–2.96 Å
O ×4; neighbours 2 Zn at 1.92–2.02 Å, 5 Rb at 2.74–3.70 Å
Volume 103.3 Å³ per formula unit, formation energy -7.61 eV per formula unit

### RbZnO3
Space group Pm-3m (No. 221), 5 atoms in the conventional cell
Cell: a = 4.140 Å
Rb ×1; neighbours 12 O at 2.93 Å
Zn ×1; neighbours 6 O at 2.07 Å
O ×3; neighbours 2 Zn at 2.07 Å, 4 Rb at 2.93 Å
Volume 71.0 Å³ per formula unit, formation energy -2.74 eV per formula unit

### Rb2Zn3O4
Space group C2/c (No. 15), 36 atoms in the conventional cell
Cell: a = 15.156 Å, b = 6.464 Å, c = 5.725 Å, β = 101.44 °
Rb ×8; neighbours 8 O at 2.77–3.61 Å
Zn ×8; neighbours 4 O at 1.95–2.03 Å
Zn ×4; neighbours 4 O at 1.99–2.03 Å
O ×8; neighbours 3 Zn at 1.95–2.03 Å, 3 Rb at 2.77–2.99 Å
O ×8; neighbours 3 Zn at 1.97–2.03 Å, 5 Rb at 2.92–3.61 Å
Volume 137.4 Å³ per formula unit, formation energy -15.27 eV per formula unit